## Relaxed crystal structures (calculated, from a machine-learned potential, ±0.03 eV per atom)

### MgV2O2F6
Space group C2 (No. 5), 22 atoms in the conventional cell
Cell: a = 14.366 Å, b = 4.644 Å, c = 4.617 Å, β = 100.51 °
Mg ×2 at 0.0000 0.3227 0.0000; neighbours 4 F at 1.89 Å
V ×4 at 0.3003 0.7137 0.7613; neighbours 2 O at 1.63–2.01 Å, 4 F at 1.91–2.03 Å
O ×4 at 0.2087 0.9657 0.4919; neighbours 2 V at 1.63–2.01 Å
F ×4 at 0.4075 0.9373 0.6763; neighbours 1 Mg at 1.89 Å, 1 V at 1.96 Å
F ×4 at 0.2928 0.0478 0.0408; neighbours 2 V at 1.91–2.03 Å
F ×4 at 0.0993 0.0759 0.9370; neighbours 1 Mg at 1.89 Å, 1 V at 1.92 Å
Volume 151.4 Å³ per formula unit, formation energy -32.99 eV per formula unit

---

### SnO2
Space group Fm-3m (No. 225), 12 atoms in the conventional cell
Cell: a = 5.027 Å
Sn ×4 at 0.5000 0.5000 0.0000; neighbours 8 O at 2.18 Å
O ×8 at 0.2500 0.7500 0.7500; neighbours 4 Sn at 2.18 Å
Volume 31.8 Å³ per formula unit, formation energy -5.12 eV per formula unit